Crystal structures (calculated, from a machine-learned potential, ±0.05 eV per atom)

Li2MnVP3O12
Space group P1 (No. 1), 38 atoms in the conventional cell
Cell: a = 8.173 Å, b = 8.194 Å, c = 8.548 Å, α = 89.99 °, β = 63.66 °, γ = 61.23 °
Li ×1 at 0.6078 0.3139 0.1476; neighbours 5 O at 1.92–2.46 Å
Li ×1 at 0.8274 0.7367 0.3448; neighbours 4 O at 1.97–2.16 Å
Li ×1 at 0.0718 0.2741 0.8539; neighbours 4 O at 1.86–2.19 Å
Li ×1 at 0.2021 0.8117 0.9506; neighbours 5 O at 2.00–2.22 Å
Mn ×1 at 0.2857 0.8539 0.5714; neighbours 6 O at 1.87–2.18 Å
Mn ×1 at 0.7108 0.1435 0.4349; neighbours 6 O at 1.88–2.32 Å
V ×1 at 0.3092 0.3430 0.0482; neighbours 6 O at 1.85–1.94 Å
V ×1 at 0.6930 0.6537 0.9459; neighbours 6 O at 1.81–2.01 Å
P ×1 at 0.7971 0.4546 0.2501; neighbours 4 O at 1.50–1.56 Å
P ×1 at 0.2226 0.7334 0.2439; neighbours 4 O at 1.51–1.55 Å
P ×1 at 0.4955 0.0274 0.2533; neighbours 4 O at 1.50–1.54 Å
P ×1 at 0.5052 0.9636 0.7456; neighbours 4 O at 1.52–1.54 Å
P ×1 at 0.7893 0.2513 0.7589; neighbours 4 O at 1.50–1.59 Å
P ×1 at 0.2138 0.5389 0.7509; neighbours 4 O at 1.49–1.59 Å
O ×1 at 0.7496 0.4624 0.0916; neighbours 1 P at 1.56 Å, 2 Li at 1.98–2.19 Å, 1 V at 2.01 Å
O ×1 at 0.8432 0.2555 0.2737; neighbours 1 P at 1.52 Å, 1 Mn at 1.88 Å, 1 Li at 2.46 Å
O ×1 at 0.0002 0.4637 0.1899; neighbours 1 P at 1.55 Å, 1 V at 1.92 Å, 1 Li at 2.01 Å
O ×1 at 0.3064 0.5145 0.2075; neighbours 1 P at 1.55 Å, 1 V at 1.94 Å, 1 Li at 2.00 Å
O ×1 at 0.3822 0.7650 0.0819; neighbours 1 P at 1.55 Å, 1 V at 1.95 Å, 1 Li at 2.12 Å
O ×1 at 0.6619 0.8222 0.1215; neighbours 1 P at 1.54 Å, 1 V at 1.88 Å
O ×1 at 0.6205 0.6247 0.4135; neighbours 1 P at 1.50 Å, 1 Mn at 2.15 Å, 1 Li at 2.16 Å
O ×1 at 0.0108 0.8438 0.2434; neighbours 1 P at 1.52 Å, 2 Li at 1.97–2.22 Å, 1 Mn at 2.32 Å
O ×1 at 0.1988 0.7958 0.4223; neighbours 1 P at 1.51 Å, 1 Mn at 1.87 Å
O ×1 at 0.3551 0.1602 0.1771; neighbours 1 P at 1.54 Å, 1 V at 1.85 Å
O ×1 at 0.6250 0.1099 0.2625; neighbours 1 P at 1.53 Å, 1 Li at 1.92 Å, 1 Mn at 1.96 Å
O ×1 at 0.3551 0.0200 0.4374; neighbours 1 P at 1.50 Å, 1 Mn at 1.91 Å
O ×1 at 0.6440 0.9669 0.5548; neighbours 1 P at 1.53 Å, 1 Mn at 1.93 Å, 1 Li at 1.98 Å
O ×1 at 0.3740 0.8810 0.7429; neighbours 1 P at 1.53 Å, 1 Mn at 1.95 Å, 1 Li at 2.00 Å
O ×1 at 0.6563 0.8395 0.8130; neighbours 1 P at 1.52 Å, 1 V at 1.89 Å
O ×1 at 0.7995 0.1981 0.5858; neighbours 1 P at 1.50 Å, 1 Mn at 1.88 Å
O ×1 at 0.0011 0.1332 0.7544; neighbours 1 P at 1.50 Å, 1 Li at 1.86 Å, 1 Mn at 2.18 Å
O ×1 at 0.3990 0.3886 0.5774; neighbours 1 P at 1.49 Å, 1 Mn at 2.08 Å
O ×1 at 0.3336 0.1715 0.8712; neighbours 1 P at 1.54 Å, 1 V at 1.94 Å, 1 Li at 1.96 Å
O ×1 at 0.6186 0.2361 0.9224; neighbours 1 P at 1.53 Å, 1 V at 1.94 Å, 1 Li at 1.98 Å
O ×1 at 0.7250 0.4695 0.7976; neighbours 1 P at 1.59 Å, 1 V at 1.81 Å
O ×1 at 0.0141 0.5252 0.8187; neighbours 1 P at 1.53 Å, 1 Li at 1.93 Å, 1 V at 2.00 Å
O ×1 at 0.1528 0.7464 0.7465; neighbours 1 P at 1.53 Å, 1 Mn at 1.92 Å, 1 Li at 2.08 Å
O ×1 at 0.2757 0.5145 0.9051; neighbours 1 P at 1.59 Å, 1 V at 1.86 Å, 1 Li at 2.20 Å
Volume 216.4 Å³ per formula unit, formation energy -47.22 eV per formula unit

Zr5V5Si6
Space group Amm2 (No. 38), 32 atoms in the conventional cell
Cell: a = 5.115 Å, b = 12.898 Å, c = 7.684 Å
Zr ×4 at 0.5000 0.1225 0.8770; neighbours 5 Si at 2.68–2.82 Å, 5 V at 3.14–3.41 Å, 5 Zr at 3.16–3.18 Å
Zr ×2 at 0.0000 0.0000 0.7404; neighbours 5 Si at 2.62–2.80 Å, 4 V at 3.12 Å, 6 Zr at 3.18–3.30 Å
Zr ×4 at 0.0000 0.8805 0.1200; neighbours 5 Si at 2.64–2.81 Å, 4 Zr at 3.08–3.30 Å, 6 V at 3.16–3.25 Å
V ×8 at 0.2504 0.1678 0.5003; neighbours 3 V at 2.55–3.07 Å, 6 Si at 2.61–2.69 Å, 5 Zr at 3.12–3.25 Å
V ×2 at 0.5000 0.0000 0.2697; neighbours 5 Si at 2.48–2.74 Å, 4 V at 3.07 Å, 6 Zr at 3.20–3.41 Å
Si ×2 at 0.5000 0.0000 0.5923; neighbours 5 V at 2.48–2.61 Å, 4 Zr at 2.70–2.80 Å
Si ×4 at 0.5000 0.8051 0.2038; neighbours 5 V at 2.56–2.69 Å, 4 Zr at 2.68–2.81 Å
Si ×2 at 0.0000 0.0000 0.3992; neighbours 3 Zr at 2.62–2.64 Å, 6 V at 2.63–2.74 Å
Si ×4 at 0.0000 0.7027 0.2979; neighbours 4 V at 2.62–2.66 Å, 5 Zr at 2.65–2.82 Å
Volume 253.5 Å³ per formula unit, formation energy -11.70 eV per formula unit